Crystal structures (computed, ±1.2 kcal/mol per atom)

### Na6Ti2O7
Space group C2/c (No. 15), 60 atoms in the conventional cell
Cell: a = 8.244 Å, b = 8.568 Å, c = 12.089 Å, β = 105.21 °
Na ×8; neighbours 6 O at 2.30–3.01 Å
Na ×8; neighbours 5 O at 2.29–3.03 Å
Na ×4; neighbours 6 O at 2.44–2.53 Å
Na ×4; neighbours 4 O at 2.30–2.33 Å
Ti ×8; neighbours 4 O at 1.80–1.89 Å
O ×8; neighbours 1 Ti at 1.80 Å, 5 Na at 2.33–3.01 Å
O ×8; neighbours 1 Ti at 1.80 Å, 4 Na at 2.30–2.48 Å
O ×8; neighbours 1 Ti at 1.80 Å, 5 Na at 2.29–2.50 Å
O ×4; neighbours 2 Ti at 1.89 Å, 4 Na at 2.47–3.03 Å
Volume 206.0 Å³ per formula unit, formation energy -841 kcal/mol

### BaCuNd2Mo4O16
Space group Cc (No. 9), 96 atoms in the conventional cell
Cell: a = 5.260 Å, b = 12.738 Å, c = 19.369 Å, β = 92.37 °
Ba ×4; neighbours 10 O at 2.69–3.14 Å
Nd ×4; neighbours 8 O at 2.37–2.54 Å
Nd ×4; neighbours 8 O at 2.34–2.53 Å
Cu ×4; neighbours 5 O at 2.04–2.43 Å
Mo ×4; neighbours 5 O at 1.78–2.40 Å
Mo ×4; neighbours 5 O at 1.75–2.73 Å
Mo ×4; neighbours 4 O at 1.75–1.82 Å
Mo ×4; neighbours 4 O at 1.74–1.82 Å
O ×4; neighbours 1 Mo at 1.77 Å, 1 Nd at 2.37 Å, 1 Ba at 2.89 Å
O ×4; neighbours 1 Mo at 1.78 Å, 1 Nd at 2.46 Å, 1 Ba at 3.08 Å
O ×4; neighbours 1 Mo at 1.89 Å, 2 Nd at 2.37–2.53 Å
O ×4; neighbours 1 Mo at 1.81 Å, 2 Nd at 2.51–2.54 Å
O ×4; neighbours 1 Mo at 1.80 Å, 2 Nd at 2.44–2.46 Å
O ×4; neighbours 1 Mo at 1.91 Å, 2 Nd at 2.40–2.42 Å
O ×4; neighbours 1 Mo at 1.75 Å, 1 Cu at 2.10 Å, 1 Ba at 2.96 Å
O ×4; neighbours 1 Mo at 1.78 Å, 1 Cu at 2.04 Å, 1 Ba at 2.77 Å
O ×4; neighbours 1 Mo at 1.82 Å, 2 Nd at 2.44–2.49 Å
O ×4; neighbours 1 Mo at 1.82 Å, 2 Nd at 2.44–2.47 Å
O ×4; neighbours 1 Mo at 1.77 Å, 1 Cu at 2.07 Å, 1 Ba at 2.72 Å
O ×4; neighbours 1 Mo at 1.75 Å, 1 Cu at 2.15 Å, 1 Ba at 2.69 Å
O ×4; neighbours 2 Mo at 1.76–2.40 Å, 1 Cu at 2.43 Å, 1 Ba at 2.70 Å
O ×4; neighbours 2 Mo at 1.74–2.73 Å, 1 Ba at 2.70 Å
O ×4; neighbours 1 Mo at 1.85 Å, 1 Nd at 2.34 Å, 1 Ba at 2.93 Å
O ×4; neighbours 1 Mo at 1.77 Å, 1 Nd at 2.44 Å, 1 Ba at 3.14 Å
Volume 324.2 Å³ per formula unit, formation energy -1386 kcal/mol

### Sr2Mg
Space group P-3m1 (No. 164), 6 atoms in the conventional cell
Cell: a = 6.186 Å, c = 7.635 Å
Sr ×2; neighbours 5 Mg at 3.57–3.82 Å, 6 Sr at 4.04–4.06 Å
Sr ×1; neighbours 8 Sr at 3.82–4.06 Å, 6 Mg at 4.04 Å
Sr ×1; neighbours 8 Sr at 3.82–4.04 Å, 6 Mg at 4.06 Å
Mg ×2; neighbours 11 Sr at 3.57–4.06 Å
Volume 126.5 Å³ per formula unit, formation energy 1 kcal/mol